# SrMg6W polymorphs (computed, ±1.2 kcal/mol)

a) P4/mmm, 183.9 Å³ per formula unit, relative energy 0.0 kcal/mol; a = 6.492 Å, c = 4.364 Å
   Sr (0.500, 0.500, 0.500): 12 Mg at 3.25–3.38 Å, 2 Sr at 4.36 Å
   Mg (0.500, 0.000, 0.500): 8 Mg at 3.18 Å, 2 Sr at 3.25 Å, 2 W at 3.25 Å
   Mg (0.219, 0.781, 0.000): 6 Mg at 2.84–3.18 Å, 2 W at 2.96 Å, 2 Sr at 3.38 Å
   W (0.000, 0.000, 0.500): 12 Mg at 2.96–3.25 Å

b) P-6m2, 178.4 Å³ per formula unit, relative energy 13.2 kcal/mol; a = 6.353 Å, c = 5.102 Å
   Sr (0.000, 0.000, 0.500): 12 Mg at 3.18 Å
   Mg (0.515, 0.485, 0.500): 8 Mg at 2.90–3.46 Å, 2 W at 3.05 Å, 2 Sr at 3.18 Å
   Mg (0.175, 0.825, 0.000): 8 Mg at 3.03–3.33 Å, 2 W at 3.18 Å, 2 Sr at 3.19 Å
   W (0.667, 0.333, 0.000): 12 Mg at 3.05–3.18 Å

# SrMg6Zn polymorphs (±5 kJ/mol)

a) Amm2, 204.3 Å³ per formula unit, relative energy 38.3 kJ/mol; a = 4.917 Å, b = 6.140 Å, c = 13.532 Å
   Sr (0.500, 0.500, 0.203): 2 Zn at 3.31 Å, 14 Mg at 3.35–4.12 Å
   Mg (0.500, 0.241, 0.437): 1 Zn at 2.86 Å, 8 Mg at 2.95–3.46 Å, 2 Sr at 3.54–3.89 Å
   Mg (0.000, 0.753, 0.074): 2 Zn at 2.93 Å, 6 Mg at 3.03–3.32 Å, 2 Sr at 3.39 Å
   Mg (0.000, 0.000, 0.293): 8 Mg at 3.25–3.46 Å, 4 Sr at 4.12 Å
   Mg (0.000, 0.500, 0.371): 8 Mg at 3.06–3.25 Å, 2 Sr at 3.35 Å
   Zn (0.500, 0.000, 0.112): 6 Mg at 2.86–2.93 Å, 2 Sr at 3.31 Å

b) Pm, 201.5 Å³ per formula unit, relative energy 0.0 kJ/mol; a = 5.628 Å, b = 4.860 Å, c = 7.383 Å, β = 93.7 °
   Sr (0.316, 0.500, 0.526): 12 Mg at 3.39–3.87 Å, 2 Zn at 3.44 Å, 2 Sr at 4.86 Å
   Mg (0.625, 0.000, 0.950): 2 Zn at 2.92–3.06 Å, 9 Mg at 3.00–3.52 Å
   Mg (0.156, 0.000, 0.195): 1 Zn at 2.81 Å, 7 Mg at 2.99–3.39 Å, 2 Sr at 3.52 Å
   Mg (0.809, 0.000, 0.504): 1 Zn at 2.81 Å, 6 Mg at 3.09–3.52 Å, 4 Sr at 3.70–3.74 Å
   Mg (0.846, 0.500, 0.790): 2 Zn at 2.90 Å, 7 Mg at 2.98–3.45 Å, 2 Sr at 3.39–3.46 Å
   Mg (0.316, 0.500, 0.001): 2 Zn at 2.96 Å, 8 Mg at 2.98–3.45 Å, 2 Sr at 3.51–3.87 Å
   Mg (0.804, 0.500, 0.221): 9 Mg at 3.10–3.40 Å, 2 Sr at 3.54–3.66 Å
   Zn (0.128, 0.000, 0.813): 8 Mg at 2.81–3.06 Å, 2 Sr at 3.44 Å

# SrMg6ZnO8 polymorphs (±2 kcal/mol)

a) P4/mmm, 168.7 Å³ per formula unit, relative energy 1.6 kcal/mol; a = 4.439 Å, c = 8.564 Å
   Sr: 6 O at 2.22–2.33 Å
   Mg: 6 O at 2.04–2.24 Å
   Zn: 6 O at 1.95–2.22 Å
   O: 0 to 2 Zn at 1.95–2.22 Å, 4 to 6 Mg at 2.04–2.24 Å, 0 to 2 Sr at 2.22–2.33 Å
b) P4/mmm, 167.8 Å³ per formula unit, relative energy 0.0 kcal/mol; a = 4.415 Å, c = 8.611 Å
   Sr: 6 O at 2.21–2.35 Å
   Mg: 6 O at 1.95–2.24 Å
   Zn: 6 O at 2.18–2.21 Å
   O: 2 to 6 Mg at 1.95–2.24 Å, 0 to 2 Zn at 2.18–2.21 Å, 0 to 2 Sr at 2.21–2.35 Å